## Polymorphs of MgEr4Zr4O14 (computed, ±7 meV/atom)

A) Pm, 291.0 Å³ per formula unit, energy above the lowest 3 meV/atom; a = 7.683 Å, b = 3.541 Å, c = 10.717 Å, β = 93.5 °
   Er: 6 to 7 O at 2.13–2.63 Å
   Mg: 4 O at 1.96–2.16 Å
   Zr: 6 to 8 O at 1.99–2.79 Å
   O: 0 to 4 Zr at 1.99–2.79 Å, 0 to 1 Mg at 1.96–2.16 Å, 0 to 5 Er at 2.13–2.63 Å
B) Pmm2, 294.0 Å³ per formula unit, energy above the lowest 0 meV/atom; a = 3.425 Å, b = 7.687 Å, c = 11.168 Å
   Er: 6 O at 2.20–2.98 Å
   Mg: 6 O at 1.92–2.31 Å
   Zr: 6 to 8 O at 2.08–2.46 Å
   O: 1 to 4 Zr at 2.08–2.46 Å, 0 to 3 Er at 2.20–2.98 Å, 0 to 2 Mg at 1.92–2.31 Å